## Lowest-energy products of mixtures of solids, 0 K (computed)

PbBr2 + GaBr3: no products of lower energy found
MgSe + ReSe2: no products of lower energy found
BaTe + WTe2: no products of lower energy found
CrI3 + Ce -> Cr + CeI3   -430 ± 10 kJ/mol
2 TbF3 + 3 Ca -> 2 Tb + 3 CaF2   -301 ± 20 kJ/mol
EuTe + K: no products of lower energy found

* * *

Tm2O3 + 3 P2O5 ⟶ 2 TmP3O9
Formation energies (eV): Tm2O3 -19.70; P2O5 -15.77; TmP3O9 -37.03.
ΔE = 2×(-37.03) − 1×(-19.70) − 3×(-15.77) = -7.05 ± 0.4 eV

SnS2 + HgS: no products of lower energy found

ErF3 + AsF3: no products of lower energy found

PtF4 + 2 TlF ⟶ Pt + 2 TlF3
Formation energies (eV): PtF4 -6.267; TlF -3.378; Pt 0.000; TlF3 -7.610.
ΔE = 1×(0.000) + 2×(-7.610) − 1×(-6.267) − 2×(-3.378) ≈ -2.20 ± 0.18 eV

* * *

GeTe + Tm2Te3: no products of lower energy found
6 Np2Se5 + 5 Os → 4 Np3Se5 + 5 OsSe2   −124 ± 150 kJ/mol
HoCl3 + GeCl4: no products of lower energy found